## Polymorphs of Li3Mn4P8O28 (computed, from a machine-learned potential, ±7 kcal/mol)

A) P1, 488.3 Å³ per formula unit, energy above the lowest 9.1 kcal/mol
   Li: 4 to 5 O at 1.77–2.31 Å
   Mn: 5 to 6 O at 1.85–2.44 Å
   P: 4 O at 1.46–1.62 Å
   O: 1 to 2 P at 1.46–1.62 Å, 0 to 2 Li at 1.77–2.31 Å, 0 to 2 Mn at 1.85–2.44 Å
B) P1, 477.6 Å³ per formula unit, energy above the lowest 8.3 kcal/mol
   Li: 4 O at 1.78–2.48 Å
   Mn: 5 to 6 O at 1.83–2.41 Å
   P: 4 O at 1.46–1.61 Å
   O: 1 to 2 P at 1.46–1.61 Å, 0 to 2 Li at 1.78–2.48 Å, 0 to 2 Mn at 1.83–2.41 Å
C) P1, 484.1 Å³ per formula unit, energy above the lowest 0.0 kcal/mol
   Li: 4 to 5 O at 1.79–2.22 Å
   Mn: 5 to 6 O at 1.83–2.55 Å
   P: 4 O at 1.46–1.60 Å
   O: 1 to 2 P at 1.46–1.60 Å, 0 to 2 Li at 1.79–2.22 Å, 0 to 2 Mn at 1.83–2.55 Å
D) P1, 489.2 Å³ per formula unit, energy above the lowest 4.7 kcal/mol
   Li: 4 to 5 O at 1.78–2.35 Å
   Mn: 5 to 6 O at 1.85–2.64 Å
   P: 4 O at 1.46–1.62 Å
   O: 1 to 2 P at 1.46–1.62 Å, 0 to 2 Li at 1.78–2.35 Å, 0 to 2 Mn at 1.85–2.64 Å


## Crystal structures (±0.03 eV per atom)

LiMnPO4
Space group Pnma (No. 62), 28 atoms in the conventional cell
Cell: a = 9.049 Å, b = 5.294 Å, c = 8.644 Å
Li ×4 at 0.8960 0.7500 0.1173; neighbours 4 O at 1.88–2.10 Å
Mn ×4 at 0.6009 0.7500 0.1343; neighbours 4 O at 1.99–2.06 Å
P ×4 at 0.7542 0.2500 0.9694; neighbours 4 O at 1.53 Å
O ×4 at 0.8961 0.2500 0.8723; neighbours 1 P at 1.53 Å, 1 Li at 1.88 Å, 1 Mn at 2.06 Å
O ×4 at 0.8807 0.7500 0.3603; neighbours 1 P at 1.54 Å, 1 Mn at 1.99 Å, 1 Li at 2.10 Å
O ×8 at 0.7486 0.9869 0.5707; neighbours 1 P at 1.53 Å, 1 Li at 1.95 Å, 1 Mn at 2.02 Å
Volume 103.5 Å³ per formula unit, formation energy -17.47 eV per formula unit

LiMnP4O12
Space group P-1 (No. 2), 36 atoms in the conventional cell
Cell: a = 7.362 Å, b = 8.234 Å, c = 8.901 Å, α = 96.13 °, β = 112.41 °, γ = 110.62 °
Li ×2 at 0.9385 0.7645 0.7530; neighbours 5 O at 2.05–2.19 Å
Mn ×2 at 0.4655 0.7851 0.7301; neighbours 5 O at 1.83–2.06 Å
P ×2 at 0.1968 0.8879 0.1631; neighbours 4 O at 1.45–1.67 Å
P ×2 at 0.5743 0.8473 0.1285; neighbours 4 O at 1.46–1.66 Å
P ×2 at 0.0934 0.6516 0.3722; neighbours 4 O at 1.45–1.60 Å
P ×2 at 0.6691 0.6227 0.3478; neighbours 4 O at 1.46–1.59 Å
O ×2 at 0.8035 0.9728 0.2014; neighbours 1 P at 1.46 Å, 1 Li at 2.19 Å
O ×2 at 0.4571 0.9422 0.2125; neighbours 2 P at 1.66 Å, 1 Mn at 2.06 Å
O ×2 at 0.0415 0.7509 0.0044; neighbours 1 P at 1.45 Å, 1 Li at 2.10 Å
O ×2 at 0.1928 0.8358 0.3272; neighbours 2 P at 1.57–1.60 Å
O ×2 at 0.7730 0.9166 0.8110; neighbours 1 P at 1.52 Å, 1 Mn at 1.92 Å, 1 Li at 2.18 Å
O ×2 at 0.5261 0.6697 0.1894; neighbours 2 P at 1.58 Å
O ×2 at 0.7592 0.7566 0.5082; neighbours 1 P at 1.46 Å, 1 Li at 2.05 Å
O ×2 at 0.1798 0.7145 0.5632; neighbours 1 P at 1.52 Å, 1 Mn at 1.88 Å
O ×2 at 0.4320 0.7845 0.9424; neighbours 1 P at 1.49 Å, 1 Mn at 2.00 Å
O ×2 at 0.8441 0.6062 0.2910; neighbours 2 P at 1.57–1.59 Å
O ×2 at 0.1352 0.5080 0.3030; neighbours 1 P at 1.45 Å, 1 Li at 2.07 Å
O ×2 at 0.4797 0.5709 0.6747; neighbours 1 P at 1.52 Å, 1 Mn at 1.83 Å
Volume 224.2 Å³ per formula unit, formation energy -41.96 eV per formula unit

Li5Mn9P16O56
Space group P1 (No. 1), 86 atoms in the conventional cell
Cell: a = 9.518 Å, b = 10.803 Å, c = 12.402 Å, α = 100.94 °, β = 111.36 °, γ = 108.46 °
Li: neighbours 3 to 4 O at 1.88–2.12 Å
Mn: neighbours 6 O at 1.85–2.55 Å
P: neighbours 4 O at 1.48–1.62 Å
O: neighbours 1 to 2 P at 1.48–1.62 Å, 0 to 2 Mn at 1.85–2.55 Å, 0 to 2 Li at 1.88–2.12 Å
Volume 1057.2 Å³ per formula unit, formation energy -205.88 eV per formula unit


## Crystal structures (±1.2 kcal/mol per atom)

### MnP3O9
Space group P-1 (No. 2), 52 atoms in the conventional cell
Cell: a = 9.352 Å, b = 9.353 Å, c = 9.519 Å, α = 111.74 °, β = 106.38 °, γ = 106.27 °
Mn ×2 at 0.1978 0.0961 0.2853
Mn ×2 at 0.7216 0.2693 0.7689
P ×2 at 0.3491 0.9986 0.6067
P ×2 at 0.9171 0.1721 0.0832
P ×2 at 0.2828 0.4113 0.6379
P ×2 at 0.5986 0.3031 0.4341
P ×2 at 0.1802 0.0807 0.8137
P ×2 at 0.1018 0.4982 0.8487
O ×2 at 0.8042 0.0982 0.8988
O ×2 at 0.6408 0.1474 0.3531
O ×2 at 0.8157 0.7407 0.5371
O ×2 at 0.7999 0.9820 0.3612
O ×2 at 0.1376 0.4047 0.6999
O ×2 at 0.4950 0.8452 0.2709
O ×2 at 0.6936 0.0558 0.5761
O ×2 at 0.4329 0.4298 0.7538
O ×2 at 0.9176 0.8262 0.8765
O ×2 at 0.9481 0.3724 0.8289
O ×2 at 0.5827 0.7535 0.6562
O ×2 at 0.1788 0.9193 0.8405
O ×2 at 0.9344 0.3586 0.1844
O ×2 at 0.3159 0.2397 0.9480
O ×2 at 0.2472 0.5811 0.0138
O ×2 at 0.3288 0.6281 0.3819
O ×2 at 0.6996 0.4234 0.3850
O ×2 at 0.0047 0.0619 0.7562
Volume 167.3 Å³ per formula unit, formation energy -689 kcal/mol

### K2GaAuF6
Space group Fm-3m (No. 225), 40 atoms in the conventional cell
Cell: a = 8.574 Å
K ×8 at 0.7500 0.2500 0.2500
Ga ×4 at 0.0000 0.0000 0.5000
Au ×4 at 0.0000 0.0000 0.0000
F ×24 at 0.5000 0.0000 0.2188
Volume 157.6 Å³ per formula unit, formation energy -560 kcal/mol

### Ti7P4
Space group C2/m (No. 12), 44 atoms in the conventional cell
Cell: a = 14.595 Å, b = 3.387 Å, c = 13.563 Å, β = 104.57 °
Ti ×2 at 0.5000 0.5000 0.5000
Ti ×2 at 0.0000 0.5000 0.0000
Ti ×4 at 0.5707 0.0000 0.6717
Ti ×4 at 0.8026 0.0000 0.1920
Ti ×4 at 0.7944 0.0000 0.7053
Ti ×4 at 0.6608 0.0000 0.4679
Ti ×4 at 0.9969 0.0000 0.8360
Ti ×4 at 0.8216 0.0000 0.9589
P ×4 at 0.8222 0.0000 0.3901
P ×4 at 0.6272 0.0000 0.8956
P ×4 at 0.6297 0.0000 0.1582
P ×4 at 0.9386 0.0000 0.6503
Volume 162.2 Å³ per formula unit, formation energy -299 kcal/mol

### PrMnGa
Space group Imma (No. 74), 12 atoms in the conventional cell
Cell: a = 4.335 Å, b = 9.263 Å, c = 6.375 Å
Pr ×4 at 0.0000 0.5000 0.0000
Mn ×4 at 0.7500 0.2500 0.7500
Ga ×4 at 0.0000 0.7500 0.6252
Volume 64.0 Å³ per formula unit, formation energy -9 kcal/mol

### NiP2TeO9
Space group Pnma (No. 62), 52 atoms in the conventional cell
Cell: a = 13.779 Å, b = 6.275 Å, c = 7.811 Å
Ni ×4 at 0.0000 0.0000 0.5000
Te ×4 at 0.8796 0.2500 0.8443
P ×4 at 0.9456 0.7500 0.8423
P ×4 at 0.6927 0.2500 0.9240
O ×8 at 0.3609 0.5473 0.0509
O ×4 at 0.4997 0.7500 0.8234
O ×4 at 0.9608 0.2500 0.6621
O ×4 at 0.7527 0.2500 0.7439
O ×8 at 0.3764 0.9416 0.6398
O ×4 at 0.2934 0.2500 0.4645
O ×4 at 0.4885 0.2500 0.5006
Volume 168.8 Å³ per formula unit, formation energy -535 kcal/mol

### RbPbF3
Space group Cc (No. 9), 20 atoms in the conventional cell
Cell: a = 10.825 Å, b = 6.810 Å, c = 6.330 Å, β = 120.86 °
Rb ×4 at 0.4572 0.2509 0.7632
Pb ×4 at 0.7033 0.7496 0.0128
F ×4 at 0.4693 0.6568 0.8334
F ×4 at 0.6283 0.9999 0.1551
F ×4 at 0.2217 0.0929 0.3435
Volume 100.1 Å³ per formula unit, formation energy -295 kcal/mol

### ZnW4O9
Space group P2/m (No. 10), 14 atoms in the conventional cell
Cell: a = 6.188 Å, b = 3.786 Å, c = 6.985 Å, β = 94.88 °
Zn ×1 at 0.0000 0.0000 0.5000
W ×2 at 0.6007 0.5000 0.2940
W ×2 at 0.2143 0.5000 0.1273
O ×1 at 0.5000 0.5000 0.0000
O ×2 at 0.7909 0.0000 0.8740
O ×2 at 0.3878 0.0000 0.7070
O ×2 at 0.1091 0.5000 0.8414
O ×2 at 0.3161 0.5000 0.4158
Volume 163.1 Å³ per formula unit, formation energy -557 kcal/mol

### BaLaCrNbO6
Space group F-43m (No. 216), 40 atoms in the conventional cell
Cell: a = 7.944 Å
Ba ×4 at 0.2500 0.7500 0.2500
La ×4 at 0.7500 0.7500 0.2500
Nb ×4 at 0.0000 0.0000 0.0000
Cr ×4 at 0.0000 0.0000 0.5000
O ×24 at 0.0000 0.7478 0.0000
Volume 125.3 Å³ per formula unit, formation energy -703 kcal/mol


## Crystal structures (±0.03 eV/atom)

LiMnPO4
Space group Pna2_1 (No. 33), 28 atoms in the conventional cell
Cell: a = 10.092 Å, b = 5.026 Å, c = 6.826 Å
Li ×4 at 0.1521 0.6874 0.2130
Mn ×4 at 0.1543 0.6883 0.7133
P ×4 at 0.9063 0.8165 0.4632
O ×4 at 0.9458 0.2521 0.9560
O ×4 at 0.8837 0.1189 0.4714
O ×4 at 0.8450 0.6900 0.6474
O ×4 at 0.8375 0.7104 0.2776
Volume 86.6 Å³ per formula unit, formation energy −2.559 eV/atom

LiMnPO4
Space group P6_422 (No. 181), 84 atoms in the conventional cell
Cell: a = 10.508 Å, c = 12.674 Å
Li ×6 at 0.5000 0.5000 0.3403
Li ×3 at 0.5000 0.5000 0.6667
Li ×3 at 0.0000 0.0000 0.5000
Mn ×6 at 0.7501 0.7501 0.1667
Mn ×6 at 0.7532 0.5064 0.5000
P ×6 at 0.7584 0.7584 0.6667
P ×6 at 0.7531 0.5063 0.0000
O ×12 at 0.8730 0.8151 0.7555
O ×12 at 0.6983 0.5975 0.0585
O ×12 at 0.7245 0.6072 0.6245
O ×12 at 0.6252 0.4189 0.9244
Volume 101.0 Å³ per formula unit, formation energy −2.469 eV/atom
Same arrangement of atoms: LiFePO4, LiCoPO4

Li3Mn3P4O16
Space group P1 (No. 1), 26 atoms in the conventional cell
Cell: a = 4.970 Å, b = 6.547 Å, c = 9.840 Å, α = 103.75 °, β = 91.18 °, γ = 104.24 °
Li ×1 at 0.3086 0.9892 0.9988
Li ×1 at 0.0788 0.2222 0.5142
Li ×1 at 0.8969 0.7915 0.4879
Mn ×1 at 0.9610 0.4257 0.8436
Mn ×1 at 0.4940 0.5088 0.0004
Mn ×1 at 0.0191 0.5724 0.1582
P ×1 at 0.4878 0.3292 0.2717
P ×1 at 0.3846 0.0915 0.7340
P ×1 at 0.5910 0.9086 0.2672
P ×1 at 0.4850 0.6673 0.7255
O ×1 at 0.6811 0.2111 0.7158
O ×1 at 0.7804 0.4865 0.3000
O ×1 at 0.7784 0.3706 0.0049
O ×1 at 0.7256 0.7777 0.1490
O ×1 at 0.6592 0.6304 0.8459
O ×1 at 0.5361 0.0933 0.1933
O ×1 at 0.6369 0.6922 0.6028
O ×1 at 0.7746 0.0034 0.3986
O ×1 at 0.1995 0.0107 0.6027
O ×1 at 0.3322 0.3132 0.3943
O ×1 at 0.4130 0.8944 0.8022
O ×1 at 0.3196 0.3655 0.1479
O ×1 at 0.2580 0.2186 0.8589
O ×1 at 0.2022 0.6440 0.9959
O ×1 at 0.1974 0.5011 0.6980
O ×1 at 0.2992 0.7809 0.2883
Volume 300.3 Å³ per formula unit, formation energy −2.406 eV/atom

LiMnP4O12
Space group P2_1 (No. 4), 72 atoms in the conventional cell
Cell: a = 8.992 Å, b = 10.103 Å, c = 9.350 Å, β = 92.52 °
Li ×2 at 0.3938 0.1801 0.2590
Li ×2 at 0.8942 0.8235 0.2668
Mn ×2 at 0.7481 0.2902 0.7638
Mn ×2 at 0.7453 0.2076 0.2641
P ×2 at 0.2514 0.9766 0.5139
P ×2 at 0.9516 0.3994 0.0242
P ×2 at 0.2459 0.3826 0.4434
P ×2 at 0.7455 0.6190 0.0551
P ×2 at 0.7501 0.0206 0.9801
P ×2 at 0.4563 0.6009 0.4559
P ×2 at 0.4452 0.8906 0.9430
P ×2 at 0.0511 0.6106 0.4647
O ×2 at 0.7310 0.4464 0.6414
O ×2 at 0.7621 0.7303 0.1538
O ×2 at 0.3065 0.1320 0.0940
O ×2 at 0.7600 0.7700 0.6552
O ×2 at 0.4265 0.7772 0.8375
O ×2 at 0.0953 0.0435 0.9379
O ×2 at 0.2533 0.5548 0.8648
O ×2 at 0.3580 0.0095 0.8709
O ×2 at 0.1259 0.4132 0.0443
O ×2 at 0.1047 0.8013 0.8748
O ×2 at 0.6269 0.5802 0.4328
O ×2 at 0.1160 0.0697 0.5350
O ×2 at 0.4057 0.8637 0.0914
O ×2 at 0.8773 0.9906 0.6133
O ×2 at 0.7676 0.1306 0.8767
O ×2 at 0.1059 0.6230 0.6180
O ×2 at 0.2464 0.8624 0.6126
O ×2 at 0.6124 0.9335 0.9314
O ×2 at 0.4335 0.6276 0.6099
O ×2 at 0.5976 0.2061 0.6460
O ×2 at 0.0818 0.8710 0.1338
O ×2 at 0.6041 0.9622 0.5937
O ×2 at 0.0648 0.7290 0.3716
O ×2 at 0.2369 0.3705 0.5983
Volume 212.2 Å³ per formula unit, formation energy −2.393 eV/atom


## Polymorphs of Li4Mn7P6O24 (±30 kJ/mol)

1) P1, 455.8 Å³ per formula unit, relative energy 0.0 kJ/mol
   Li: 4 to 6 O at 1.88–2.48 Å
   Mn: 5 to 6 O at 1.98–2.66 Å
   P: 4 O at 1.49–1.58 Å
   O: 1 P at 1.49–1.58 Å, 1 to 2 Mn at 1.98–2.66 Å, 0 to 2 Li at 1.88–2.48 Å

2) Cm, 488.1 Å³ per formula unit, relative energy 37.8 kJ/mol
   Li: 3 to 5 O at 1.89–2.36 Å
   Mn: 6 O at 2.05–2.60 Å
   P: 4 O at 1.52–1.56 Å
   O: 1 P at 1.52–1.56 Å, 0 to 3 Mn at 2.05–2.60 Å, 0 to 2 Li at 1.89–2.36 Å


## Crystal structures (±0.03 eV/atom)

### LiMnPO4
Space group P2_1/c (No. 14), 84 atoms in the conventional cell
Cell: a = 8.399 Å, b = 7.266 Å, c = 16.847 Å, β = 119.82 °
Li ×4 at 0.6559 0.3314 0.5885; neighbours 4 O at 1.91–1.96 Å
Li ×4 at 0.6782 0.8243 0.7577; neighbours 4 O at 1.92–1.98 Å
Li ×4 at 0.0127 0.1782 0.4201; neighbours 4 O at 1.90–2.01 Å
Mn ×4 at 0.0003 0.4827 0.2534; neighbours 6 O at 2.18–2.60 Å
Mn ×4 at 0.6807 0.9675 0.9191; neighbours 6 O at 2.09–2.39 Å
Mn ×4 at 0.3439 0.4598 0.0849; neighbours 6 O at 2.09–2.39 Å
P ×4 at 0.9679 0.2628 0.0782; neighbours 4 O at 1.53–1.55 Å
P ×4 at 0.6549 0.7577 0.0925; neighbours 4 O at 1.53 Å
P ×4 at 0.6881 0.2457 0.7659; neighbours 4 O at 1.53–1.55 Å
O ×4 at 0.8665 0.7659 0.1452; neighbours 1 P at 1.54 Å, 1 Li at 1.94 Å, 2 Mn at 2.18–2.60 Å
O ×4 at 0.4808 0.2532 0.6960; neighbours 1 P at 1.54 Å, 1 Li at 1.92 Å, 2 Mn at 2.25–2.33 Å
O ×4 at 0.5952 0.9031 0.6305; neighbours 1 P at 1.53 Å, 1 Li at 1.98 Å, 1 Mn at 2.10 Å
O ×4 at 0.8232 0.1099 0.0428; neighbours 1 P at 1.53 Å, 1 Li at 1.96 Å, 1 Mn at 2.09 Å
O ×4 at 0.4129 0.2615 0.0107; neighbours 1 P at 1.54 Å, 1 Li at 1.92 Å, 2 Mn at 2.17–2.39 Å
O ×4 at 0.2016 0.7646 0.7846; neighbours 1 P at 1.55 Å, 1 Li at 1.92 Å, 2 Mn at 2.33–2.37 Å
O ×4 at 0.9284 0.7388 0.8161; neighbours 1 P at 1.55 Å, 1 Li at 1.93 Å, 2 Mn at 2.24–2.49 Å
O ×4 at 0.4215 0.0651 0.8903; neighbours 1 P at 1.53 Å, 1 Li at 1.91 Å, 1 Mn at 2.10 Å
O ×4 at 0.1066 0.2362 0.0442; neighbours 1 P at 1.54 Å, 1 Li at 1.93 Å, 2 Mn at 2.16–2.39 Å
O ×4 at 0.8685 0.4465 0.0445; neighbours 1 P at 1.53 Å, 1 Li at 1.90 Å, 1 Mn at 2.13 Å
O ×4 at 0.7489 0.1038 0.3386; neighbours 1 P at 1.53 Å, 1 Li at 2.01 Å, 1 Mn at 2.09 Å
O ×4 at 0.2615 0.5604 0.6835; neighbours 1 P at 1.54 Å, 1 Li at 1.92 Å, 1 Mn at 2.12 Å
Volume 74.3 Å³ per formula unit, formation energy -2.550 eV/atom

### LiMn4P3O12
Space group Pm (No. 6), 80 atoms in the conventional cell
Cell: a = 9.154 Å, b = 6.563 Å, c = 14.868 Å, β = 90.15 °
Li: neighbours 4 O at 1.98–2.31 Å
Mn: neighbours 4 to 6 O at 2.00–2.59 Å
P: neighbours 4 O at 1.50–1.60 Å
O: neighbours 1 P at 1.50–1.60 Å, 1 to 3 Mn at 2.00–2.59 Å, 0 to 1 Li at 1.98–2.31 Å
Volume 223.3 Å³ per formula unit, formation energy -2.482 eV/atom